# Relaxed crystal structures (calculated, ±0.7 kcal/mol per atom)

Li3Fe2Si2O8
Space group P2_1 (No. 4), 30 atoms in the conventional cell
Cell: a = 6.329 Å, b = 7.201 Å, c = 7.463 Å, β = 90.93 °
Li ×2 at 0.9971 0.8189 0.7419; neighbours 4 O at 1.96–2.06 Å
Li ×2 at 0.2490 0.5002 0.9414; neighbours 4 O at 1.89–1.98 Å
Li ×2 at 0.2482 0.9992 0.4421; neighbours 4 O at 1.86–2.11 Å
Fe ×2 at 0.7346 0.9954 0.4280; neighbours 4 O at 1.92–2.04 Å
Fe ×2 at 0.2572 0.9975 0.0674; neighbours 4 O at 1.85–1.91 Å
Si ×2 at 0.0089 0.1834 0.7520; neighbours 4 O at 1.60–1.66 Å
Si ×2 at 0.4894 0.8256 0.7533; neighbours 4 O at 1.60–1.66 Å
O ×2 at 0.5059 0.4563 0.0682; neighbours 1 Si at 1.63 Å, 1 Fe at 1.85 Å, 1 Li at 1.89 Å
O ×2 at 0.4933 0.9412 0.5706; neighbours 1 Si at 1.60 Å, 1 Li at 1.86 Å, 1 Fe at 1.92 Å
O ×2 at 0.9890 0.5352 0.0769; neighbours 1 Si at 1.66 Å, 1 Fe at 1.90 Å, 2 Li at 1.96–2.06 Å
O ×2 at 0.9941 0.0470 0.5776; neighbours 1 Si at 1.63 Å, 2 Li at 1.94–2.05 Å, 1 Fe at 2.01 Å
O ×2 at 0.2160 0.3101 0.7622; neighbours 1 Si at 1.60 Å, 1 Li at 1.92 Å, 1 Fe at 1.98 Å
O ×2 at 0.1991 0.8160 0.2382; neighbours 1 Si at 1.63 Å, 1 Fe at 1.87 Å, 1 Li at 2.03 Å
O ×2 at 0.2747 0.7001 0.7605; neighbours 1 Si at 1.63 Å, 2 Li at 1.96–1.98 Å, 1 Fe at 2.04 Å
O ×2 at 0.2935 0.1957 0.2361; neighbours 1 Si at 1.66 Å, 1 Fe at 1.91 Å, 2 Li at 2.05–2.11 Å
Volume 170.1 Å³ per formula unit, formation energy -853 kcal/mol

Sr4NdAl3Nb2O15
Space group R-3m (No. 166), 150 atoms in the conventional cell
Cell: a = 5.436 Å, c = 66.709 Å
Sr ×6 at 0.0000 0.0000 0.9523; neighbours 12 O at 2.67–2.80 Å
Sr ×6 at 0.6667 0.3333 0.8839; neighbours 12 O at 2.72–2.74 Å
Sr ×6 at 0.3333 0.6667 0.9175; neighbours 12 O at 2.72–2.76 Å
Sr ×6 at 0.3333 0.6667 0.8166; neighbours 12 O at 2.72–2.75 Å
Nd ×6 at 0.6667 0.3333 0.6813; neighbours 12 O at 2.53–2.75 Å
Nb ×6 at 0.6667 0.3333 0.9342; neighbours 6 O at 1.96 Å
Nb ×6 at 0.3333 0.6667 0.8670; neighbours 6 O at 1.96 Å
Al ×6 at 0.3333 0.6667 0.9681; neighbours 6 O at 1.89 Å
Al ×6 at 0.0000 0.0000 0.9008; neighbours 6 O at 1.89 Å
Al ×3 at 0.6667 0.3333 0.8333; neighbours 6 O at 1.90 Å
Al ×3 at 0.3333 0.6667 0.6667; neighbours 6 O at 1.91 Å
O ×18 at 0.8363 0.1637 0.9172; neighbours 1 Al at 1.89 Å, 1 Nb at 1.96 Å, 4 Sr at 2.72–2.80 Å
O ×18 at 0.4986 0.9971 0.9517; neighbours 1 Al at 1.90 Å, 1 Nb at 1.97 Å, 3 Sr at 2.72–2.76 Å, 1 Nd at 2.75 Å
O ×18 at 0.1637 0.3273 0.8842; neighbours 1 Al at 1.90 Å, 1 Nb at 1.96 Å, 4 Sr at 2.72–2.75 Å
O ×18 at 0.5030 0.4970 0.8499; neighbours 1 Al at 1.90 Å, 1 Nb at 1.97 Å, 4 Sr at 2.72–2.74 Å
O ×18 at 0.1634 0.3269 0.6822; neighbours 2 Al at 1.89–1.91 Å, 3 Nd at 2.53–2.72 Å, 1 Sr at 2.67 Å
Volume 284.6 Å³ per formula unit, formation energy -1974 kcal/mol

# Reactions of Ag2O with oxides of the lanthanides (±6 kJ/mol)

{"element": "La", "reaction": "La2O3 + Ag2O ⟶ 2 AgLaO2", "reaction energy per formula unit formed (kJ/mol)": "-5"}
{"element": "Sm", "reaction": "Sm2O3 + Ag2O ⟶ 2 AgSmO2", "reaction energy per formula unit formed (kJ/mol)": "-8"}
{"element": "Eu", "reaction": "Eu2O3 + Ag2O ⟶ 2 AgEuO2", "reaction energy per formula unit formed (kJ/mol)": "-2"}
{"element": "Yb", "reaction": "Yb2O3 + Ag2O ⟶ 2 AgYbO2", "reaction energy per formula unit formed (kJ/mol)": "-8"}
{"element": "Lu", "reaction": "Lu2O3 + Ag2O ⟶ 2 AgLuO2", "reaction energy per formula unit formed (kJ/mol)": "-4"}

# Average Li voltages between lowest structures, 0 K (±0.15 V)

composition without Li,step,Li per unit of it,voltage against Li metal (V)
Mg2Mn3O8,Mg2Mn3O8 to LiMg2Mn3O8,0 to 1,3.42
Mg3Ti6O16,Li2Mg3Ti6O16 to Li3Mg3Ti6O16,2 to 3,1.91
Mg6MnO8,Mg6MnO8 to LiMg6MnO8,0 to 1,2.28
MnAsO4,MnAsO4 to LiMnAsO4,0 to 1,3.76
MnBO3,MnBO3 to LiMnBO3,0 to 1,3.09
MnB2O6,Li3MnB2O6 to Li4MnB2O6,3 to 4,2.56

| composition without Li | step | Li per unit of it | voltage against Li metal (V) | ± (V) |
| --- | --- | --- | --- | --- |
| ZnCr3S6O24 | LiZnCr3S6O24 to Li2ZnCr3S6O24 | 1 to 2 | 2.52 | 0.3 |
| MnSe2O6 | MnSe2O6 to Li3Mn2Se4O12 | 0 to 1.5 | 3.86 | 0.13 |
| Mn3Se4O12 | Mn3Se4O12 to Li2Mn3Se4O12 | 0 to 2 | 4.02 | 0.14 |
| Co3TeO8 | Co3TeO8 to Li2Co3TeO8 | 0 to 2 | 4.06 | 0.13 |
| Mn2TeO6 | Mn2TeO6 to LiMn2TeO6 | 0 to 1 | 3.40 | 0.14 |
| Ni3TeO8 | Li2Ni3TeO8 to Li4Ni3TeO8 | 2 to 4 | 3.14 | 0.13 |

# Relaxed crystal structures (±0.03 eV per atom)

Cs2LiTm2W4O16
Space group P1 (No. 1), 25 atoms in the conventional cell
Cell: a = 7.397 Å, b = 7.448 Å, c = 7.622 Å, α = 91.17 °, β = 116.50 °, γ = 116.44 °
Cs ×1 at 0.7296 0.2119 0.7669
Cs ×1 at 0.2435 0.7841 0.1955
Li ×1 at 0.8826 0.0654 0.0743
Tm ×1 at 0.7347 0.7385 0.2254
Tm ×1 at 0.2516 0.2432 0.7862
W ×1 at 0.7229 0.7065 0.6939
W ×1 at 0.3051 0.2927 0.3227
W ×1 at 0.7943 0.3058 0.2916
W ×1 at 0.2215 0.6928 0.6989
O ×1 at 0.9344 0.6263 0.7533
O ×1 at 0.0518 0.3604 0.2449
O ×1 at 0.5580 0.2433 0.3625
O ×1 at 0.4367 0.7585 0.6240
O ×1 at 0.6404 0.3929 0.0748
O ×1 at 0.3628 0.6100 0.9239
O ×1 at 0.8756 0.9450 0.6383
O ×1 at 0.1233 0.0537 0.3625
O ×1 at 0.5388 0.5929 0.3813
O ×1 at 0.4683 0.4179 0.6367
O ×1 at 0.9720 0.6319 0.4229
O ×1 at 0.0263 0.3665 0.5810
O ×1 at 0.7958 0.7957 0.9536
O ×1 at 0.1897 0.2213 0.0451
O ×1 at 0.6974 0.0291 0.2072
O ×1 at 0.3001 0.9552 0.7909
Volume 323.6 Å³ per formula unit, formation energy -65.19 eV per formula unit

---

Sr2FeO3F
Space group I4mm (No. 107), 14 atoms in the conventional cell
Cell: a = 3.858 Å, c = 12.864 Å
Sr ×2 at 0.5000 0.5000 0.1355
Sr ×2 at 0.0000 0.0000 0.3633
Fe ×2 at 0.5000 0.5000 0.4815
O ×2 at 0.5000 0.5000 0.3315
O ×4 at 0.0000 0.5000 0.0059
F ×2 at 0.0000 0.0000 0.1764
Volume 95.7 Å³ per formula unit, formation energy -20.43 eV per formula unit

# Relaxed crystal structures (±0.7 kcal/mol per atom)

### MgV4O5F7
Space group P1 (No. 1), 17 atoms in the conventional cell
Cell: a = 5.165 Å, b = 5.479 Å, c = 7.121 Å, α = 94.48 °, β = 90.15 °, γ = 91.07 °
Mg ×1 at 0.0152 0.3934 0.2836; neighbours 4 F at 1.92–2.14 Å, 2 O at 1.97–2.02 Å
V ×1 at 0.5093 0.5132 0.5131; neighbours 2 O at 1.64–1.94 Å, 4 F at 1.96–2.00 Å
V ×1 at 0.4858 0.5054 0.0118; neighbours 3 O at 1.84–2.01 Å, 3 F at 1.95–2.01 Å
V ×1 at 0.0111 0.9946 0.5071; neighbours 2 O at 1.67–1.86 Å, 4 F at 1.92–2.09 Å
V ×1 at 0.0199 0.9589 0.9925; neighbours 3 O at 1.62–2.00 Å, 3 F at 1.94–2.31 Å
O ×1 at 0.0744 0.0283 0.2535; neighbours 2 V at 1.86–1.89 Å, 1 Mg at 2.02 Å
O ×1 at 0.1814 0.7091 0.9525; neighbours 2 V at 1.62–2.01 Å
O ×1 at 0.3772 0.5055 0.2579; neighbours 2 V at 1.84–1.94 Å, 1 Mg at 1.97 Å
O ×1 at 0.5794 0.5071 0.7381; neighbours 2 V at 1.64–2.01 Å
O ×1 at 0.9044 0.9990 0.7288; neighbours 2 V at 1.67–2.00 Å
F ×1 at 0.1778 0.3285 0.5449; neighbours 2 V at 1.99 Å, 1 Mg at 2.10 Å
F ×1 at 0.2917 0.2018 0.9438; neighbours 2 V at 1.95 Å
F ×1 at 0.3248 0.8248 0.5505; neighbours 2 V at 1.92–1.97 Å
F ×1 at 0.7124 0.2237 0.4357; neighbours 2 V at 1.96–2.09 Å, 1 Mg at 2.14 Å
F ×1 at 0.6879 0.8089 0.0455; neighbours 2 V at 1.94 Å
F ×1 at 0.8133 0.3252 0.0574; neighbours 1 Mg at 1.92 Å, 2 V at 2.01–2.31 Å
F ×1 at 0.8339 0.6725 0.4244; neighbours 2 V at 2.00–2.02 Å, 1 Mg at 2.01 Å
Volume 200.9 Å³ per formula unit, formation energy -1117 kcal/mol

### Co2C5SO5
Space group P2_1/c (No. 14), 52 atoms in the conventional cell
Cell: a = 9.885 Å, b = 6.595 Å, c = 14.722 Å, β = 124.42 °
Co ×4 at 0.1459 0.0708 0.4707; neighbours 3 C at 1.80–1.95 Å, 2 S at 2.24 Å, 2 Co at 2.48–2.57 Å
Co ×4 at 0.1573 0.5407 0.1421; neighbours 3 C at 1.80–1.94 Å, 2 S at 2.25 Å, 2 Co at 2.48–2.57 Å
C ×4 at 0.2651 0.1992 0.0088; neighbours 1 O at 1.14 Å, 1 Co at 1.80 Å
C ×4 at 0.9873 0.3803 0.8141; neighbours 1 O at 1.16 Å, 2 Co at 1.94 Å
C ×4 at 0.2734 0.3586 0.2512; neighbours 1 O at 1.14 Å, 1 Co at 1.80 Å
C ×4 at 0.3058 0.7430 0.2033; neighbours 1 O at 1.14 Å, 1 Co at 1.80 Å
C ×4 at 0.7186 0.4163 0.0460; neighbours 1 O at 1.14 Å, 1 Co at 1.81 Å
S ×4 at 0.9876 0.1974 0.5221; neighbours 4 Co at 2.24 Å
O ×4 at 0.4058 0.8635 0.2443; neighbours 1 C at 1.14 Å
O ×4 at 0.6491 0.7494 0.6771; neighbours 1 C at 1.14 Å
O ×4 at 0.6522 0.9398 0.9637; neighbours 1 C at 1.14 Å
O ×4 at 0.0175 0.6643 0.2640; neighbours 1 C at 1.16 Å
O ×4 at 0.3695 0.6714 0.9423; neighbours 1 C at 1.14 Å
Volume 197.9 Å³ per formula unit, formation energy -209 kcal/mol

# Reactions of SrO with oxides of group 4 (±3 kcal/mol)

element: Ti, Zr, Hf
reaction: TiO2 + 2 SrO → Sr2TiO4, ZrO2 + 2 SrO → Sr2ZrO4, HfO2 + 2 SrO → Sr2HfO4
reaction energy per formula unit formed (kcal/mol): -37, -12, -18
change in volume (%): -4.4, 4.1, 3.3

# Relaxed crystal structures (±0.9 kcal/mol per atom)

### MnU2P2O22
Space group P1 (No. 1), 27 atoms in the conventional cell
Cell: a = 6.976 Å, b = 7.032 Å, c = 9.993 Å, α = 71.50 °, β = 81.73 °, γ = 89.26 °
U ×1 at 0.2277 0.6867 0.6051; neighbours 6 O at 1.76–2.44 Å
U ×1 at 0.7781 0.2935 0.4066; neighbours 6 O at 1.77–2.32 Å
Mn ×1 at 0.1586 0.0971 0.7693; neighbours 4 O at 1.56–1.85 Å
P ×1 at 0.2501 0.2487 0.4950; neighbours 4 O at 1.47–1.62 Å
P ×1 at 0.7487 0.7478 0.5072; neighbours 4 O at 1.53–1.55 Å
O ×1 at 0.1926 0.6225 0.7939; neighbours 1 U at 1.78 Å
O ×1 at 0.7995 0.3770 0.2185; neighbours 1 U at 1.77 Å
O ×1 at 0.2612 0.7521 0.4173; neighbours 1 U at 1.76 Å
O ×1 at 0.7627 0.2073 0.5961; neighbours 1 U at 1.78 Å
O ×1 at 0.2489 0.0268 0.6092; neighbours 1 P at 1.61 Å, 1 Mn at 1.85 Å, 1 U at 2.41 Å
O ×1 at 0.1697 0.3380 0.6227; neighbours 1 P at 1.62 Å, 1 Mn at 1.85 Å, 1 U at 2.44 Å
O ×1 at 0.7471 0.9687 0.4170; neighbours 1 P at 1.53 Å, 1 U at 2.27 Å
O ×1 at 0.7889 0.6118 0.4143; neighbours 1 P at 1.53 Å, 1 U at 2.27 Å
O ×1 at 0.9095 0.7203 0.6038; neighbours 1 P at 1.55 Å, 1 U at 2.23 Å
O ×1 at 0.5477 0.6878 0.6010; neighbours 1 P at 1.55 Å, 1 U at 2.23 Å
O ×1 at 0.1108 0.2605 0.3950; neighbours 1 P at 1.47 Å, 1 U at 2.32 Å
O ×1 at 0.4472 0.3297 0.4312; neighbours 1 P at 1.47 Å, 1 U at 2.31 Å
O ×1 at 0.0326 0.9494 0.1540; neighbours 1 O at 1.21 Å
O ×1 at 0.5412 0.9926 0.1441; neighbours 1 O at 1.21 Å
O ×1 at 0.8038 0.3746 0.8971; neighbours 1 O at 1.21 Å
O ×1 at 0.5542 0.7372 0.9481; neighbours 1 O at 1.21 Å
O ×1 at 0.3126 0.0907 0.8698; neighbours 1 Mn at 1.56 Å
O ×1 at 0.9523 0.0092 0.8438; neighbours 1 Mn at 1.56 Å
O ×1 at 0.0796 0.7913 0.1384; neighbours 1 O at 1.21 Å
O ×1 at 0.4548 0.1203 0.1822; neighbours 1 O at 1.21 Å
O ×1 at 0.6477 0.3467 0.8669; neighbours 1 O at 1.21 Å
O ×1 at 0.4722 0.6114 0.0525; neighbours 1 O at 1.21 Å
Volume 459.8 Å³ per formula unit, formation energy -1066 kcal/mol

---

### BaSmCrSnO6
Space group F-43m (No. 216), 40 atoms in the conventional cell
Cell: a = 7.935 Å
Ba ×4 at 0.2500 0.7500 0.7500; neighbours 12 O at 2.81 Å
Sm ×4 at 0.7500 0.2500 0.2500; neighbours 12 O at 2.81 Å
Cr ×4 at 0.5000 0.5000 0.0000; neighbours 6 O at 1.95 Å
Sn ×4 at 0.5000 0.5000 0.5000; neighbours 6 O at 2.01 Å
O ×24 at 0.5000 0.5000 0.2464; neighbours 1 Cr at 1.95 Å, 1 Sn at 2.01 Å, 2 Sm at 2.81 Å, 2 Ba at 2.81 Å
Volume 124.9 Å³ per formula unit, formation energy -624 kcal/mol